CaU2H4Si2O12 polymorphs (computed, ±3 kcal/mol)

1) P2_1/c, 283.6 Å³ per formula unit, energy above the lowest 46.3 kcal/mol
   Ca: 6 O at 2.16–2.56 Å
   U: 7 O at 1.79–2.61 Å
   Si: 4 O at 1.56–1.68 Å
   H: 0 to 1 O at 0.97 Å
   O: 0 to 1 H at 0.97 Å, 0 to 1 Si at 1.56–1.68 Å, 0 to 2 U at 1.79–2.61 Å, 0 to 1 Ca at 2.16–2.56 Å

2) P2_1, 288.9 Å³ per formula unit, energy above the lowest 0.0 kcal/mol
   Ca: 6 O at 2.17–2.54 Å
   U: 7 O at 1.78–2.50 Å
   Si: 4 O at 1.57–1.68 Å
   H: 0 to 1 O at 0.96–0.99 Å
   O: 0 to 1 H at 0.96–0.99 Å, 0 to 1 Si at 1.57–1.68 Å, 0 to 2 U at 1.78–2.50 Å, 0 to 1 Ca at 2.17–2.54 Å